# Relaxed crystal structures (computed, from a machine-learned potential, ±1.2 kcal/mol per atom)

### LaBC
Space group P2_12_12_1 (No. 19), 60 atoms in the conventional cell
Cell: a = 8.623 Å, b = 8.663 Å, c = 12.349 Å
La ×4 at 0.1580 0.0951 0.4042
La ×4 at 0.7545 0.2936 0.3280
La ×4 at 0.8415 0.9920 0.5801
La ×4 at 0.4485 0.4042 0.1415
La ×4 at 0.9407 0.6973 0.3678
B ×4 at 0.5610 0.7010 0.1787
B ×4 at 0.4792 0.6098 0.9609
B ×4 at 0.8119 0.3115 0.0063
B ×4 at 0.6179 0.6041 0.2854
B ×4 at 0.9005 0.9711 0.2575
C ×4 at 0.0265 0.8063 0.9396
C ×4 at 0.0553 0.3892 0.3428
C ×4 at 0.1422 0.5003 0.1302
C ×4 at 0.2486 0.7990 0.3835
C ×4 at 0.3531 0.1052 0.0944
Volume 46.1 Å³ per formula unit, formation energy −30 kcal/mol

### LaB2C2
Space group P4/mbm (No. 127), 10 atoms in the conventional cell
Cell: a = 5.387 Å, c = 3.938 Å
La ×2 at 0.5000 0.5000 0.0000
B ×4 at 0.6383 0.1383 0.5000
C ×4 at 0.6606 0.8394 0.5000
Volume 57.1 Å³ per formula unit, formation energy −59 kcal/mol
Same arrangement of atoms: NdB2C2, SmB2C2, PrB2C2, CeB2C2

### LaPd2B2C
Space group I4/mmm (No. 139), 12 atoms in the conventional cell
Cell: a = 3.933 Å, c = 10.236 Å
La ×2 at 0.0000 0.0000 0.5000
B ×4 at 0.0000 0.0000 0.1439
Pd ×4 at 0.0000 0.5000 0.2500
C ×2 at 0.5000 0.5000 0.5000
Volume 79.2 Å³ per formula unit, formation energy −77 kcal/mol
Same arrangement of atoms: CeIr2B2C, CePd2B2C

### LaRh2B2C
Space group I4/mmm (No. 139), 12 atoms in the conventional cell
Cell: a = 3.876 Å, c = 10.208 Å
La ×2 at 0.5000 0.5000 0.5000
B ×4 at 0.5000 0.5000 0.8534
Rh ×4 at 0.0000 0.5000 0.7500
C ×2 at 0.5000 0.5000 0.0000
Volume 76.7 Å³ per formula unit, formation energy −83 kcal/mol
Same arrangement of atoms: LaNi2B2C, CeRh2B2C, NdNi2B2C, PrNi2B2C

### LiB13C2
Space group Imma (No. 74), 64 atoms in the conventional cell
Cell: a = 5.654 Å, b = 10.793 Å, c = 8.007 Å
Li ×4 at 0.5000 0.2500 0.3088
B ×8 at 0.5000 0.3329 0.0118
B ×16 at 0.2469 0.4283 0.9483
B ×16 at 0.6604 0.9309 0.8406
B ×8 at 0.5000 0.5737 0.1774
B ×4 at 0.5000 0.2500 0.6367
C ×8 at 0.0000 0.3810 0.8706
Volume 122.1 Å³ per formula unit, formation energy −71 kcal/mol

### LiBC
Space group P6_3/mmc (No. 194), 6 atoms in the conventional cell
Cell: a = 2.739 Å, c = 6.957 Å
Li ×2 at 0.0000 0.0000 0.0000
B ×2 at 0.3333 0.6667 0.2500
C ×2 at 0.3333 0.6667 0.7500
Volume 22.6 Å³ per formula unit, formation energy −31 kcal/mol

### Li2B2C
Space group P-4m2 (No. 115), 10 atoms in the conventional cell
Cell: a = 4.157 Å, c = 5.270 Å
Li ×1 at 0.5000 0.5000 0.5000
Li ×1 at 0.0000 0.0000 0.5000
Li ×2 at 0.5000 0.0000 0.7470
B ×4 at 0.0000 0.2151 0.8863
C ×2 at 0.0000 0.5000 0.7021
Volume 45.5 Å³ per formula unit, formation energy 14 kcal/mol

### LiB2C2
Space group P-3m1 (No. 164), 5 atoms in the conventional cell
Cell: a = 2.721 Å, c = 6.123 Å
Li ×1 at 0.0000 0.0000 0.0000
B ×2 at 0.3333 0.6667 0.2867
C ×2 at 0.3333 0.6667 0.7243
Volume 39.3 Å³ per formula unit, formation energy −3 kcal/mol